Crystal structures of LiNd2O6 (calculated, ±7 meV/atom)

1) P1, 130.2 Å³ per formula unit, energy above the lowest 0 meV/atom; a = 4.522 Å, b = 4.542 Å, c = 7.071 Å, α = 107.9 °, β = 108.5 °, γ = 90.5 °
   Li: 4 O at 1.90–2.19 Å
   Nd: 9 O at 2.31–2.71 Å
   O: 2 to 4 Nd at 2.31–2.71 Å, 0 to 1 O at 1.50–1.53 Å, 0 to 1 Li at 1.90–2.19 Å
2) P-1, 155.1 Å³ per formula unit, energy above the lowest 182 meV/atom; a = 4.743 Å, b = 4.771 Å, c = 7.446 Å, α = 78.1 °, β = 74.6 °, γ = 74.8 °
   Li: 4 O at 1.84–1.88 Å
   Nd: 8 O at 2.37–2.51 Å
   O: 0 to 1 Li at 1.84–1.88 Å, 2 to 3 Nd at 2.37–2.51 Å, 0 to 1 O at 1.35 Å
3) C2/m, 124.6 Å³ per formula unit, energy above the lowest 96 meV/atom; a = 13.316 Å, b = 4.322 Å, c = 4.390 Å, β = 99.4 °
   Li: 2 O at 1.83 Å
   Nd: 9 O at 2.32–2.58 Å
   O: 2 to 4 Nd at 2.32–2.58 Å, 0 to 1 O at 1.36 Å, 0 to 1 Li at 1.83 Å

* * *

Crystal structures of LiNdMo2O8 (±1.9 kcal/mol)

a) P2/c, 148.2 Å³ per formula unit, relative energy 1.3 kcal/mol; a = 4.984 Å, b = 5.860 Å, c = 10.884 Å, β = 111.2 °
   Li (0.500, 0.796, 0.750): 4 O at 2.05–2.07 Å
   Nd (0.000, 0.284, 0.750): 8 O at 2.27–2.72 Å
   Mo (0.766, 0.817, 0.526): 6 O at 1.75–2.37 Å
   O (0.625, 0.894, 0.095): 2 Mo at 1.97–2.08 Å, 1 Nd at 2.27 Å
   O (0.802, 0.374, 0.908): 1 Mo at 1.76 Å, 1 Nd at 2.34 Å
   O (0.875, 0.930, 0.881): 2 Mo at 1.83–2.37 Å, 1 Li at 2.05 Å, 1 Nd at 2.72 Å
   O (0.712, 0.635, 0.642): 1 Mo at 1.75 Å, 1 Li at 2.07 Å, 1 Nd at 2.54 Å
b) I-4, 151.7 Å³ per formula unit, relative energy 0.0 kcal/mol; a = 5.201 Å, c = 11.216 Å
   Li (0.500, 0.000, 0.750): 8 O at 2.40–2.46 Å
   Nd (0.000, 0.000, 0.500): 8 O at 2.41–2.44 Å
   Mo (0.000, 0.500, 0.750): 4 O at 1.77 Å
   Mo (0.000, 0.000, 0.000): 4 O at 1.78 Å
   O (0.153, 0.260, 0.663): 1 Mo at 1.77 Å, 1 Nd at 2.41 Å, 1 Li at 2.46 Å
   O (0.245, 0.150, 0.915): 1 Mo at 1.78 Å, 1 Li at 2.40 Å, 1 Nd at 2.44 Å

* * *

Crystal structures of LiNdP4O12 (±7 meV/atom)

1) C2/c, 225.1 Å³ per formula unit, energy above the lowest 0 meV/atom; a = 16.361 Å, b = 7.020 Å, c = 9.719 Å, β = 126.2 °
   Li: 4 O at 1.94–1.96 Å
   Nd: 8 O at 2.36–2.56 Å
   P: 4 O at 1.48–1.60 Å
   O: 1 to 2 P at 1.48–1.60 Å, 0 to 1 Li at 1.94–1.96 Å, 0 to 1 Nd at 2.36–2.56 Å
2) Cc, 230.8 Å³ per formula unit, energy above the lowest 26 meV/atom; a = 16.463 Å, b = 7.098 Å, c = 9.745 Å, β = 125.8 °
   Li: 4 O at 1.89–2.11 Å
   Nd: 8 O at 2.36–2.57 Å
   P: 4 O at 1.48–1.60 Å
   O: 1 to 2 P at 1.48–1.60 Å, 0 to 1 Nd at 2.36–2.57 Å, 0 to 1 Li at 1.89–2.11 Å

* * *

Crystal structures of LiNdS2

1) I4_1/amd, 87.1 Å³ per formula unit, relative energy 10 meV/atom; a = 5.558 Å, c = 11.273 Å; origin choice 2
   Li (0.000, 0.250, 0.875): 6 S at 2.78–2.84 Å
   Nd (0.000, 0.250, 0.375): 6 S at 2.78–2.79 Å
   S (0.000, 0.250, 0.127): 3 Li at 2.78–2.84 Å, 3 Nd at 2.78–2.79 Å
2) R-3m, 85.1 Å³ per formula unit, relative energy 0 meV/atom; a = 4.009 Å, c = 18.350 Å
   Li (0.667, 0.333, 0.333): 6 S at 2.75 Å
   Nd (0.333, 0.667, 0.167): 6 S at 2.80 Å
   S (0.000, 0.000, 0.252): 3 Li at 2.75 Å, 3 Nd at 2.80 Å
3) P4/mmm, 86.6 Å³ per formula unit, relative energy 63 meV/atom; a = 3.999 Å, c = 5.413 Å
   Li (0.000, 0.000, 0.000): 6 S at 2.71–2.83 Å
   Nd (0.500, 0.500, 0.500): 6 S at 2.71–2.83 Å
   S (0.000, 0.000, 0.500): 2 Li at 2.71 Å, 4 Nd at 2.83 Å
   S (0.500, 0.500, 0.000): 2 Nd at 2.71 Å, 4 Li at 2.83 Å